# Lowest-energy products of mixtures of solids, 0 K (computed, from a machine-learned potential)

Sb2O3 + CrO3 -> SbO2 + CrSbO4
Formation energies (kcal/mol): Sb2O3 -171; CrO3 -140; SbO2 -110; CrSbO4 -274.
ΔE = 1×(-110) + 1×(-274) − 1×(-171) − 1×(-140) = -73 ± 3 kcal/mol

2 Li3N + U -> 4 Li + Li2UN2
Formation energies (kcal/mol): Li3N -40; U 0; Li 0; Li2UN2 -120.
ΔE = 4×(0) + 1×(-120) − 2×(-40) − 1×(0) = -40 ± 17 kcal/mol

---

# Reaction energies between solids at 0 K

Sb2O5 + 7 ZnO → Zn7Sb2O12   -30 ± 8 kcal/mol
Ta2O5 + 3 Nd2O3 → 2 Nd3TaO7   -73 ± 8 kcal/mol
5 Cr2Te3 + K2Te → 2 KCr5Te8   -18 ± 19 kcal/mol
7 Ta2O5 + In2O3 → 2 InTa7O19   29 ± 15 kcal/mol
Na2O + 3 I2O5 → 2 NaI3O8   -103 ± 9 kcal/mol
P2O5 + 2 NiO → Ni2P2O7   -65 ± 4 kcal/mol
5 Al2O3 + ZnO → ZnAl10O16   9 ± 10 kcal/mol
2 SnI2 + TlI → TlSn2I5   -2 ± 1.3 kcal/mol
2 HfF4 + CeF3 → CeHf2F11   3 ± 2 kcal/mol
PbO + Ag2O → Ag2PbO2   -6 ± 1.9 kcal/mol

---

# Polymorphs of Sb26O53 (±7 meV/atom)

a) P1, 1027.4 Å³ per formula unit, relative energy 0 meV/atom; a = 4.842 Å, b = 5.397 Å, c = 39.347 Å, α = 92.1 °, β = 90.9 °, γ = 90.2 °
   Sb: 3 to 6 O at 1.89–2.37 Å
   O: 1 to 3 Sb at 1.89–2.37 Å, 0 to 1 O at 1.46 Å
b) P1, 1028.5 Å³ per formula unit, relative energy 7 meV/atom; a = 4.849 Å, b = 5.393 Å, c = 39.404 Å, α = 93.2 °, β = 91.5 °, γ = 90.1 °
   Sb: 3 to 6 O at 1.88–2.31 Å
   O: 1 to 3 Sb at 1.88–2.31 Å, 0 to 1 O at 1.45 Å

---

# Lowest-energy products of mixtures of solids, 0 K

6 Sb2O3 + 12 MnO2 ⟶ 2 Mn3O4 + MnSb2O4 + 5 MnSb2O6   -12.22 ± 0.7 eV
11 DyCl3 + 11 Tm ⟶ 6 Dy + Dy5Cl11 + 11 TmCl2   -6.69 ± 0.8 eV
ZrO2 + Sb2O3: no products of lower energy found
2 IrBr3 + 3 Pb ⟶ 2 Ir + 3 PbBr2   -5.27 ± 0.2 eV
La2Se3 + Nd ⟶ 2 LaSe + NdSe   -1.65 ± 0.2 eV
5 FeS + 3 PdS ⟶ FePd3 + 4 FeS2   -0.33 ± 0.4 eV